## Mixtures of solids and their lowest-energy products at 0 K (computed, machine-learned potential)

BaBr2 + Th: no products of lower energy found
ZrF4 + TcF4: no products of lower energy found